# Relaxed crystal structures (calculated, ±5 kJ/mol per atom)

### Li2H4PO6
Space group P2_1/c (No. 14), 52 atoms in the conventional cell
Cell: a = 7.845 Å, b = 4.956 Å, c = 13.312 Å, β = 111.91 °
Li ×4 at 0.4933 0.4469 0.1779
Li ×4 at 0.8831 0.4306 0.2478
P ×4 at 0.3171 0.4532 0.3497
H ×4 at 0.7858 0.5907 0.4063
H ×4 at 0.9817 0.5150 0.4182
H ×4 at 0.7185 0.9543 0.5168
H ×4 at 0.7936 0.1197 0.4422
O ×4 at 0.5953 0.4511 0.5224
O ×4 at 0.3125 0.1477 0.3481
O ×4 at 0.1284 0.5804 0.3167
O ×4 at 0.4357 0.5749 0.2953
O ×4 at 0.8580 0.4441 0.3939
O ×4 at 0.7385 0.9483 0.4490
Volume 120.0 Å³ per formula unit, formation energy -2258 kJ/mol

---

### Ca3Pt2Ga2
Space group Pbcm (No. 57), 28 atoms in the conventional cell
Cell: a = 5.780 Å, b = 7.842 Å, c = 13.710 Å
Ca ×8 at 0.1419 0.6068 0.0986
Ca ×4 at 0.3704 0.2576 0.2500
Ga ×4 at 0.3817 0.2500 0.0000
Ga ×4 at 0.8542 0.4087 0.2500
Pt ×8 at 0.6376 0.4698 0.0931
Volume 155.3 Å³ per formula unit, formation energy -543 kJ/mol

---

### Mn3Ge
Space group P6_3/mmc (No. 194), 8 atoms in the conventional cell
Cell: a = 5.252 Å, c = 4.256 Å
Mn ×6 at 0.1645 0.3289 0.7500
Ge ×2 at 0.6667 0.3333 0.7500
Volume 50.8 Å³ per formula unit, formation energy -36 kJ/mol

---

### PbLu2S4
Space group Pnma (No. 62), 28 atoms in the conventional cell
Cell: a = 11.947 Å, b = 3.872 Å, c = 13.982 Å
Lu ×4 at 0.9384 0.7500 0.3861
Lu ×4 at 0.9145 0.7500 0.9047
Pb ×4 at 0.2467 0.7500 0.3317
S ×4 at 0.7035 0.7500 0.8334
S ×4 at 0.6252 0.7500 0.5324
S ×4 at 0.5385 0.7500 0.2823
S ×4 at 0.9111 0.7500 0.5738
Volume 161.7 Å³ per formula unit, formation energy -1237 kJ/mol

---

### Mn3Nb6O11
Space group P-3m1 (No. 164), 20 atoms in the conventional cell
Cell: a = 6.056 Å, c = 7.623 Å
Mn ×1 at 0.0000 0.0000 0.5000
Mn ×2 at 0.6667 0.3333 0.5691
Nb ×6 at 0.6909 0.8454 0.8514
O ×2 at 0.3333 0.6667 0.6975
O ×3 at 0.5000 0.0000 0.0000
O ×6 at 0.3132 0.1566 0.6844
Volume 242.2 Å³ per formula unit, formation energy -4618 kJ/mol

---

### NbTc2Ga
Space group Fm-3m (No. 225), 16 atoms in the conventional cell
Cell: a = 6.212 Å
Nb ×4 at 0.5000 0.5000 0.5000
Ga ×4 at 0.5000 0.5000 0.0000
Tc ×8 at 0.7500 0.2500 0.7500
Volume 59.9 Å³ per formula unit, formation energy -114 kJ/mol